Crystal structures of BaCeO3 (calculated, ±3 kJ/mol)

A) R-3c, 84.2 Å³ per formula unit, relative energy 1.7 kJ/mol
   Ba: 12 O at 2.67–3.56 Å
   Ce: 6 O at 2.24 Å
   O: 2 Ce at 2.24 Å, 4 Ba at 2.67–3.56 Å
B) Imma, 84.1 Å³ per formula unit, relative energy 0.8 kJ/mol
   Ba: 12 O at 2.66–3.59 Å
   Ce: 6 O at 2.24 Å
   O: 2 Ce at 2.24 Å, 4 Ba at 2.78–3.43 Å
   O: 2 Ce at 2.24 Å, 4 Ba at 2.66–3.59 Å
C) Pnma, 84.1 Å³ per formula unit, relative energy 0.0 kJ/mol
   Ba: 12 O at 2.67–3.64 Å
   Ce: 6 O at 2.24 Å
   O: 2 Ce at 2.24 Å, 4 Ba at 2.67–3.56 Å
   O: 2 Ce at 2.24 Å, 4 Ba at 2.71–3.64 Å
D) Pm-3m, 86.3 Å³ per formula unit, relative energy 25.1 kJ/mol
   Ba: 12 O at 3.12 Å
   Ce: 6 O at 2.21 Å
   O: 2 Ce at 2.21 Å, 4 Ba at 3.12 Å